# Z3Au3Sb4 in I-43d (No. 220): Z = Pr, Sm, Gd, Dy and Ho (calculated, from a machine-learned potential, ±0.05 eV/atom)

Pr3Au3Sb4: a 9.959 Å; Z–Au distance 3.05 Å; formation energy -1.012 eV/atom. Sm3Au3Sb4: a 9.874 Å; Z–Au distance 3.02 Å; formation energy -0.971 eV/atom. Gd3Au3Sb4: a 9.827 Å; Z–Au distance 3.01 Å; formation energy -0.942 eV/atom. Dy3Au3Sb4: a 9.780 Å; Z–Au distance 2.99 Å; formation energy -0.926 eV/atom. Ho3Au3Sb4: a 9.758 Å; Z–Au distance 2.99 Å; formation energy -0.918 eV/atom.


# T3Cu11Si4 in P6_3/mmc (No. 194): T = Dy, Ho, Er, Tm, Yb and Lu (±1.2 kcal/mol per atom)

compound    a (Å)  c (Å)  volume per formula unit (Å³)  T–Si distance (Å)  energy of formation (kcal/mol)
Dy3Cu11Si4  8.381  8.559  260.3                         2.88               -137
Ho3Cu11Si4  8.364  8.537  258.6                         2.87               -140
Er3Cu11Si4  8.345  8.520  256.9                         2.87               -141
Tm3Cu11Si4  8.330  8.510  255.7                         2.87               -140
Yb3Cu11Si4  8.326  8.565  257.1                         2.87               -99
Lu3Cu11Si4  8.298  8.486  253.0                         2.86               -137


# E3Fe2Si3 in Cmcm (No. 63): E = Tb, Dy, Ho, Er and Tm

| compound | a (Å) | b (Å) | c (Å) | volume per formula unit (Å³) | E–Si distance (Å) | formation energy (kcal/mol) |
| --- | --- | --- | --- | --- | --- | --- |
| Tb3Fe2Si3 | 4.093 | 10.512 | 13.664 | 147.0 | 2.86 | -122 |
| Dy3Fe2Si3 | 4.081 | 10.440 | 13.586 | 144.7 | 2.85 | -125 |
| Ho3Fe2Si3 | 4.070 | 10.385 | 13.529 | 143.0 | 2.84 | -127 |
| Er3Fe2Si3 | 4.057 | 10.342 | 13.472 | 141.3 | 2.83 | -129 |
| Tm3Fe2Si3 | 4.048 | 10.303 | 13.416 | 139.9 | 2.83 | -129 |